# Polymorphs of SrGaGe (calculated, ±1.9 kJ/mol)

1) P-6m2, 73.0 Å³ per formula unit, energy above the lowest 8.2 kJ/mol; a = 4.259 Å, c = 4.647 Å
   Sr (0.333, 0.667, 0.000): 6 Ge at 3.38 Å, 6 Ga at 3.38 Å, 8 Sr at 4.26–4.65 Å
   Ga (0.667, 0.333, 0.500): 3 Ge at 2.46 Å, 6 Sr at 3.38 Å
   Ge (0.000, 0.000, 0.500): 3 Ga at 2.46 Å, 6 Sr at 3.38 Å
2) P6_3/mmc, 73.3 Å³ per formula unit, energy above the lowest 0.0 kJ/mol; a = 4.259 Å, c = 18.676 Å
   Sr (0.000, 0.000, 0.000): 6 Ge at 3.24 Å, 6 Ga at 3.67 Å, 8 Sr at 4.26–4.67 Å
   Sr (0.000, 0.000, 0.750): 6 Ga at 3.14 Å, 6 Ge at 3.55 Å, 8 Sr at 4.26–4.67 Å
   Ga (0.667, 0.333, 0.854): 3 Ge at 2.54 Å, 6 Sr at 3.14–3.67 Å
   Ge (0.667, 0.333, 0.387): 3 Ga at 2.54 Å, 6 Sr at 3.24–3.55 Å


# Polymorphs of SrGdEuSbO6 (±1.5 kcal/mol)

1) F-43m, 144.4 Å³ per formula unit, energy above the lowest 15.1 kcal/mol; a = 8.328 Å
   Sr: 12 O at 2.95 Å
   Eu: 12 O at 2.95 Å
   Gd: 6 O at 2.21 Å
   Sb: 6 O at 1.96 Å
   O: 1 Sb at 1.96 Å, 1 Gd at 2.21 Å, 2 Eu at 2.95 Å, 2 Sr at 2.95 Å

2) P-1, 141.0 Å³ per formula unit, energy above the lowest 0.0 kcal/mol; a = 5.814 Å, b = 5.881 Å, c = 8.249 Å, α = 90.1 °, β = 90.3 °, γ = 90.0 °
   Sr: 10 O at 2.52–3.35 Å
   Eu: 8 O at 2.51–2.95 Å
   Gd: 6 O at 2.26 Å
   Sb: 6 O at 1.98 Å
   O: 1 Sb at 1.98 Å, 1 Gd at 2.26 Å, 1 to 2 Sr at 2.52–3.35 Å, 1 to 2 Eu at 2.51–2.95 Å


# Polymorphs of SrGe2 (±7 meV/atom)

a) Pnma, 79.1 Å³ per formula unit, relative energy 27 meV/atom; a = 8.678 Å, b = 6.533 Å, c = 11.168 Å
   Sr (0.348, 0.250, 0.406): 11 Ge at 3.33–3.62 Å, 8 Sr at 4.20–4.69 Å
   Sr (0.515, 0.250, 0.804): 9 Ge at 3.21–3.49 Å, 8 Sr at 4.20–4.68 Å
   Ge (0.305, 0.555, 0.649): 3 Ge at 2.54–2.56 Å, 5 Sr at 3.21–3.41 Å
   Ge (0.561, 0.750, 0.910): 3 Ge at 2.56–2.60 Å, 5 Sr at 3.26–3.62 Å
   Ge (0.801, 0.750, 0.048): 3 Ge at 2.54–2.60 Å, 5 Sr at 3.21–3.43 Å

b) P-3m1, 74.7 Å³ per formula unit, relative energy 0 meV/atom; a = 4.100 Å, c = 5.130 Å
   Sr (0.000, 0.000, 0.000): 12 Ge at 3.14–3.87 Å, 6 Sr at 4.10 Å
   Ge (0.667, 0.333, 0.597): 3 Ge at 2.57 Å, 6 Sr at 3.14–3.87 Å


# Polymorphs of SrGeP2O8 (±8 kJ/mol)

A) C2/m, 143.8 Å³ per formula unit, relative energy 1.7 kJ/mol
   Sr: 10 O at 2.57–3.00 Å
   Ge: 6 O at 1.82–1.88 Å
   P: 4 O at 1.50–1.55 Å
   O: 1 P at 1.52 Å, 1 Ge at 1.82 Å
   O: 1 P at 1.50 Å, 3 Sr at 2.57–3.00 Å
   O: 1 P at 1.55 Å, 1 Ge at 1.88 Å, 1 Sr at 2.61 Å
B) C2/c, 144.5 Å³ per formula unit, relative energy 0.0 kJ/mol
   Sr: 10 O at 2.58–3.34 Å
   Ge: 6 O at 1.81–1.88 Å
   P: 4 O at 1.50–1.56 Å
   O: 1 P at 1.55 Å, 1 Ge at 1.88 Å, 1 Sr at 2.66 Å
   O: 1 P at 1.56 Å, 1 Ge at 1.88 Å, 1 Sr at 2.61 Å
   O: 1 P at 1.52 Å, 1 Ge at 1.81 Å
   O: 1 P at 1.50 Å, 3 Sr at 2.58–3.34 Å